# Crystal structure (calculated, ±0.7 kcal/mol per atom)

NaAlSiO4
Space group R3c (No. 161), 126 atoms in the conventional cell
Cell: a = 12.857 Å, c = 15.542 Å
Na ×18 at 0.0392 0.5178 0.2458; neighbours 6 O at 2.30–3.01 Å
Al ×18 at 0.3309 0.9097 0.9176; neighbours 4 O at 1.72–1.75 Å
Si ×18 at 0.0004 0.7500 0.2503; neighbours 4 O at 1.60–1.62 Å
O ×18 at 0.4435 0.8750 0.9105; neighbours 1 Si at 1.60 Å, 1 Al at 1.72 Å, 1 Na at 2.73 Å
O ×18 at 0.0343 0.3614 0.3218; neighbours 1 Si at 1.62 Å, 1 Al at 1.74 Å, 2 Na at 2.31–2.97 Å
O ×18 at 0.0373 0.6751 0.3154; neighbours 1 Si at 1.62 Å, 1 Al at 1.75 Å, 2 Na at 2.30–3.01 Å
O ×18 at 0.9368 0.4611 0.1168; neighbours 1 Si at 1.62 Å, 1 Al at 1.74 Å, 1 Na at 2.31 Å
Volume 123.6 Å³ per formula unit, formation energy -499 kcal/mol